# MgCrP2O7 polymorphs (calculated, ±1.7 kcal/mol)

A) P-1, 119.6 Å³ per formula unit, relative energy 0.0 kcal/mol
   Mg: 6 O at 2.03–2.15 Å
   Cr: 5 O at 2.01–2.54 Å
   P: 4 O at 1.50–1.59 Å
   O: 1 to 2 P at 1.50–1.59 Å, 0 to 1 Cr at 2.01–2.54 Å, 0 to 2 Mg at 2.03–2.15 Å

B) P1, 144.9 Å³ per formula unit, relative energy 38.2 kcal/mol
   Mg: 5 O at 1.93–2.22 Å
   Cr: 5 O at 2.03–2.21 Å
   P: 4 O at 1.49–1.64 Å
   O: 1 to 2 P at 1.49–1.64 Å, 0 to 1 Mg at 1.93–2.22 Å, 0 to 1 Cr at 2.03–2.21 Å

C) P-1, 126.1 Å³ per formula unit, relative energy 8.1 kcal/mol
   Mg: 5 O at 2.00–2.11 Å
   Cr: 5 O at 1.98–2.38 Å
   P: 4 O at 1.49–1.63 Å
   O: 1 to 2 P at 1.49–1.63 Å, 0 to 2 Cr at 1.98–2.38 Å, 0 to 2 Mg at 2.00–2.11 Å

* * *

# MgCrTiO4 polymorphs (±7 meV/atom)

A) I-4m2, 69.0 Å³ per formula unit, energy above the lowest 16 meV/atom; a = 4.046 Å, c = 8.428 Å
   Mg (0.000, 0.500, 0.250): 6 O at 2.03–2.15 Å
   Ti (0.500, 0.500, 0.500): 6 O at 2.00–2.02 Å
   Cr (0.500, 0.000, 0.250): 6 O at 2.03–2.06 Å
   O (0.500, 0.500, 0.737): 1 Ti at 2.00 Å, 2 Cr at 2.03 Å, 2 Mg at 2.03 Å
   O (0.000, 0.500, 0.506): 2 Ti at 2.02 Å, 1 Cr at 2.06 Å, 1 Mg at 2.15 Å
B) I-4m2, 70.1 Å³ per formula unit, energy above the lowest 0 meV/atom; a = 4.110 Å, c = 8.304 Å
   Mg (0.500, 0.500, 0.500): 6 O at 2.06–2.16 Å
   Ti (0.000, 0.000, 0.500): 6 O at 1.99–2.06 Å
   Cr (0.500, 0.000, 0.750): 6 O at 1.93–2.06 Å
   O (0.000, 0.000, 0.740): 1 Ti at 1.99 Å, 2 Cr at 2.06 Å, 1 Mg at 2.16 Å
   O (0.500, 0.000, 0.517): 1 Cr at 1.93 Å, 2 Mg at 2.06 Å, 2 Ti at 2.06 Å